Polymorphs of SrMg6Zr (computed, machine-learned potential, ±5 kJ/mol)

A) P-6m2, 198.1 Å³ per formula unit, relative energy 2.0 kJ/mol
   Sr: 12 Mg at 3.29–3.33 Å
   Mg: 6 Mg at 3.13–3.21 Å, 2 Sr at 3.29 Å, 2 Zr at 3.33 Å
   Mg: 2 Zr at 3.18 Å, 8 Mg at 3.20–3.45 Å, 2 Sr at 3.33 Å
   Zr: 12 Mg at 3.18–3.33 Å

B) P4/mmm, 202.8 Å³ per formula unit, relative energy 0.0 kJ/mol
   Sr: 12 Mg at 3.30–3.44 Å, 2 Sr at 4.65 Å
   Mg: 8 Mg at 3.30 Å, 2 Sr at 3.30 Å, 2 Zr at 3.30 Å
   Mg: 6 Mg at 3.03–3.30 Å, 2 Zr at 3.16 Å, 2 Sr at 3.44 Å
   Zr: 12 Mg at 3.16–3.30 Å

* * *

Polymorphs of SrMgF4 (±4 kJ/mol)

1) P2_1, 78.1 Å³ per formula unit, energy above the lowest 0.0 kJ/mol; a = 7.442 Å, b = 16.801 Å, c = 7.762 Å, β = 105.0 °
   Sr: 9 to 10 F at 2.37–3.26 Å
   Mg: 6 F at 1.90–2.03 Å
   F: 1 to 2 Mg at 1.90–2.03 Å, 1 to 3 Sr at 2.37–3.26 Å

2) Cmc2_1, 78.6 Å³ per formula unit, energy above the lowest 1.3 kJ/mol; a = 3.920 Å, b = 14.360 Å, c = 5.583 Å
   Sr: 9 F at 2.44–2.89 Å
   Mg: 6 F at 1.93–2.01 Å
   F: 1 to 2 Mg at 1.93–2.01 Å, 1 to 3 Sr at 2.44–2.89 Å

3) Cmcm, 80.1 Å³ per formula unit, energy above the lowest 22.9 kJ/mol; a = 4.012 Å, b = 14.561 Å, c = 5.482 Å
   Sr: 8 F at 2.45–2.90 Å
   Mg: 6 F at 1.90–2.01 Å
   F: 1 to 2 Mg at 1.90–2.01 Å, 0 to 3 Sr at 2.45–2.90 Å

* * *

Polymorphs of SrMgHg2 (±0.6 kcal/mol)

a) Amm2, 107.7 Å³ per formula unit, relative energy 7.6 kcal/mol; a = 4.668 Å, b = 3.839 Å, c = 12.022 Å
   Sr (0.000, 0.000, 0.531): 7 Hg at 3.14–3.45 Å, 4 Sr at 3.84–4.67 Å, 4 Mg at 3.91 Å
   Mg (0.500, 0.500, 0.737): 6 Hg at 3.09 Å, 4 Sr at 3.91 Å
   Hg (0.500, 0.500, 0.440): 2 Hg at 2.93 Å, 2 Mg at 3.10 Å, 4 Sr at 3.21 Å
   Hg (0.000, 0.000, 0.792): 2 Hg at 2.93 Å, 4 Mg at 3.09 Å, 3 Sr at 3.14–3.45 Å

b) Fm-3m, 100.8 Å³ per formula unit, relative energy 0.0 kcal/mol; a = 7.387 Å
   Sr (0.500, 0.500, 0.000): 8 Hg at 3.20 Å, 6 Mg at 3.69 Å
   Mg (0.500, 0.000, 0.000): 8 Hg at 3.20 Å, 6 Sr at 3.69 Å
   Hg (0.250, 0.250, 0.250): 4 Mg at 3.20 Å, 4 Sr at 3.20 Å

* * *

Polymorphs of SrMgMoO3 (±7 meV/atom)

a) Imm2, 73.4 Å³ per formula unit, relative energy 0 meV/atom
   Sr: 8 O at 2.59–2.69 Å
   Mg: 5 O at 1.97–2.10 Å
   Mo: 5 O at 2.09–2.22 Å
   O: 2 Mg at 2.04 Å, 2 Mo at 2.11 Å, 2 Sr at 2.69 Å
   O: 2 Mg at 2.10 Å, 2 Mo at 2.22 Å, 2 Sr at 2.59 Å
   O: 1 Mg at 1.97 Å, 1 Mo at 2.09 Å, 4 Sr at 2.62 Å

b) P1, 77.8 Å³ per formula unit, relative energy 441 meV/atom
   Sr: 8 O at 2.37–3.37 Å
   Mg: 3 O at 1.96–2.01 Å
   Mo: 6 O at 2.15–2.33 Å
   O: 1 Mg at 1.96 Å, 2 Mo at 2.19–2.24 Å, 3 Sr at 2.50–3.37 Å
   O: 1 Mg at 1.97 Å, 2 Mo at 2.27 Å, 2 Sr at 2.37–2.59 Å
   O: 1 Mg at 2.01 Å, 2 Mo at 2.15–2.33 Å, 3 Sr at 2.49–3.37 Å

* * *

Polymorphs of SrMgRu2O6 (±1.5 kcal/mol)

a) Imm2, 111.2 Å³ per formula unit, energy above the lowest 0.0 kcal/mol
   Sr: 12 O at 2.30–3.03 Å
   Mg: 5 O at 2.11 Å
   Ru: 6 O at 1.93–2.04 Å
   O: 2 Ru at 1.98 Å, 1 Mg at 2.12 Å, 2 Sr at 2.50–2.95 Å
   O: 2 Ru at 2.04 Å, 1 Mg at 2.11 Å, 2 Sr at 2.89 Å
   O: 2 Ru at 1.93 Å, 2 Sr at 2.30–3.03 Å
b) C2/m, 133.7 Å³ per formula unit, energy above the lowest 1.2 kcal/mol
   Sr: 6 O at 2.55 Å
   Mg: 6 O at 2.02–2.04 Å
   Ru: 6 O at 2.00–2.02 Å
   O: 2 Ru at 2.00–2.02 Å, 1 Mg at 2.02 Å, 1 Sr at 2.55 Å
   O: 2 Ru at 2.01 Å, 1 Mg at 2.04 Å, 1 Sr at 2.55 Å
c) P312, 123.2 Å³ per formula unit, energy above the lowest 24.3 kcal/mol
   Sr: 6 O at 2.47 Å
   Mg: 6 O at 2.13 Å
   Ru: 6 O at 2.03 Å
   Ru: 6 O at 1.98 Å
   O: 2 Ru at 1.98–2.03 Å, 1 Mg at 2.13 Å, 1 Sr at 2.47 Å
d) Cm, 129.0 Å³ per formula unit, energy above the lowest 29.3 kcal/mol
   Sr: 9 O at 2.33–3.29 Å
   Mg: 4 O at 1.92–2.04 Å
   Ru: 6 O at 1.95–2.08 Å
   O: 1 Mg at 1.92 Å, 2 Ru at 2.00–2.06 Å, 1 Sr at 2.84 Å
   O: 1 Mg at 2.04 Å, 2 Ru at 2.08 Å, 1 Sr at 2.56 Å
   O: 2 Ru at 1.95 Å, 2 Sr at 2.38–3.04 Å
   O: 1 Mg at 1.92 Å, 2 Ru at 2.01 Å, 2 Sr at 2.33–3.29 Å

* * *

Polymorphs of SrMgSb2O6 (±7 meV/atom)

1) C2, 149.4 Å³ per formula unit, energy above the lowest 0 meV/atom
   Sr: 6 O at 2.45–2.73 Å
   Mg: 6 O at 2.03–2.27 Å
   Sb: 4 O at 2.06–2.25 Å
   Sb: 6 O at 1.92–2.04 Å
   O: 1 Sb at 1.92 Å, 1 Mg at 2.03 Å, 1 Sr at 2.45 Å
   O: 2 Sb at 2.04–2.25 Å, 1 Mg at 2.04 Å, 1 Sr at 2.66 Å
   O: 2 Sb at 2.02–2.06 Å, 1 Mg at 2.27 Å, 1 Sr at 2.73 Å

2) P312, 153.9 Å³ per formula unit, energy above the lowest 48 meV/atom
   Sr: 6 O at 2.59 Å
   Mg: 6 O at 2.09 Å
   Sb: 6 O at 2.30 Å
   Sb: 6 O at 2.01 Å
   O: 2 Sb at 2.01–2.30 Å, 1 Mg at 2.09 Å, 1 Sr at 2.59 Å